Relaxed crystal structures (calculated, from a machine-learned potential, ±0.03 eV per atom)

### C8Cl4O3
Space group P2_1/c (No. 14), 60 atoms in the conventional cell
Cell: a = 12.083 Å, b = 5.535 Å, c = 17.992 Å, β = 131.08 °
C ×4 at 0.6949 0.6595 0.7738; neighbours 3 C at 1.38–1.48 Å
C ×4 at 0.8071 0.3538 0.7165; neighbours 2 C at 1.40 Å, 1 Cl at 1.71 Å
C ×4 at 0.6595 0.7965 0.8263; neighbours 2 O at 1.19–1.38 Å, 1 C at 1.48 Å
C ×4 at 0.7143 0.5463 0.6552; neighbours 2 C at 1.40 Å, 1 Cl at 1.70 Å
C ×4 at 0.1553 0.8146 0.6923; neighbours 2 C at 1.38–1.40 Å, 1 Cl at 1.71 Å
C ×4 at 0.7872 0.4721 0.8346; neighbours 3 C at 1.38–1.48 Å
C ×4 at 0.6547 0.6998 0.6830; neighbours 2 C at 1.38–1.40 Å, 1 Cl at 1.70 Å
C ×4 at 0.1915 0.9848 0.5747; neighbours 2 O at 1.19–1.39 Å, 1 C at 1.48 Å
Cl ×4 at 0.5367 0.9266 0.6078; neighbours 1 C at 1.70 Å
Cl ×4 at 0.6775 0.5959 0.5473; neighbours 1 C at 1.70 Å
Cl ×4 at 0.0425 0.5828 0.6172; neighbours 1 C at 1.71 Å
Cl ×4 at 0.1271 0.6655 0.8217; neighbours 1 C at 1.71 Å
O ×4 at 0.1208 0.8636 0.5021; neighbours 1 C at 1.19 Å
O ×4 at 0.7284 0.6814 0.9153; neighbours 2 C at 1.38 Å
O ×4 at 0.5903 0.9771 0.8051; neighbours 1 C at 1.19 Å
Volume 226.8 Å³ per formula unit, formation energy -5.79 eV per formula unit

### OsC4ClO4
Space group P2_12_12_1 (No. 19), 80 atoms in the conventional cell
Cell: a = 9.215 Å, b = 9.657 Å, c = 15.654 Å
Os ×4 at 0.5262 0.0243 0.8648; neighbours 4 C at 1.90–1.98 Å, 1 Cl at 2.44 Å
Os ×4 at 0.8143 0.0071 0.9382; neighbours 4 C at 1.90–1.97 Å, 1 Cl at 2.44 Å
C ×4 at 0.9480 0.7808 0.3604; neighbours 1 O at 1.14 Å, 1 Os at 1.90 Å
C ×4 at 0.7755 0.1213 0.5209; neighbours 1 O at 1.13 Å, 1 Os at 1.97 Å
C ×4 at 0.3707 0.3505 0.1453; neighbours 1 O at 1.13 Å, 1 Os at 1.97 Å
C ×4 at 0.5381 0.5290 0.5146; neighbours 1 O at 1.13 Å, 1 Os at 1.98 Å
C ×4 at 0.6716 0.5279 0.6799; neighbours 1 O at 1.14 Å, 1 Os at 1.95 Å
C ×4 at 0.8479 0.8582 0.8612; neighbours 1 O at 1.14 Å, 1 Os at 1.90 Å
C ×4 at 0.8742 0.9920 0.2546; neighbours 1 O at 1.13 Å, 1 Os at 1.96 Å
C ×4 at 0.0103 0.9921 0.9845; neighbours 1 O at 1.14 Å, 1 Os at 1.95 Å
Cl ×4 at 0.4925 0.2720 0.6321; neighbours 1 Os at 2.44 Å
Cl ×4 at 0.2488 0.6985 0.4670; neighbours 1 Os at 2.44 Å
O ×4 at 0.5722 0.5267 0.4451; neighbours 1 C at 1.13 Å
O ×4 at 0.1699 0.6933 0.9319; neighbours 1 C at 1.13 Å
O ×4 at 0.6005 0.7658 0.3075; neighbours 1 C at 1.13 Å
O ×4 at 0.0718 0.1647 0.1460; neighbours 1 C at 1.14 Å
O ×4 at 0.1307 0.2682 0.6842; neighbours 1 C at 1.14 Å
O ×4 at 0.8093 0.0009 0.1933; neighbours 1 C at 1.13 Å
O ×4 at 0.3722 0.0225 0.5043; neighbours 1 C at 1.14 Å
O ×4 at 0.2880 0.9712 0.2962; neighbours 1 C at 1.14 Å
Volume 174.1 Å³ per formula unit, formation energy -7.94 eV per formula unit

### Os3Si2C12Cl6O12
Space group P-1 (No. 2), 35 atoms in the conventional cell
Cell: a = 8.209 Å, b = 8.221 Å, c = 11.356 Å, α = 69.42 °, β = 80.11 °, γ = 65.84 °
Si ×2 at 0.3631 0.2241 0.1351; neighbours 3 Cl at 2.06 Å, 1 Os at 2.38 Å
Os ×2 at 0.1951 0.3551 0.2953; neighbours 4 C at 1.95–1.97 Å, 1 Si at 2.38 Å, 1 Os at 2.91 Å
Os ×1 at 0.0000 0.5000 0.5000; neighbours 4 C at 1.95 Å, 2 Os at 2.91 Å
C ×2 at 0.9091 0.3919 0.8265; neighbours 1 O at 1.13 Å, 1 Os at 1.97 Å
C ×2 at 0.6122 0.5808 0.6774; neighbours 1 O at 1.14 Å, 1 Os at 1.96 Å
C ×2 at 0.2168 0.3648 0.5971; neighbours 1 O at 1.14 Å, 1 Os at 1.95 Å
C ×2 at 0.7102 0.8915 0.5800; neighbours 1 O at 1.14 Å, 1 Os at 1.95 Å
C ×2 at 0.9933 0.2950 0.2809; neighbours 1 O at 1.14 Å, 1 Os at 1.96 Å
C ×2 at 0.9367 0.2801 0.5668; neighbours 1 O at 1.14 Å, 1 Os at 1.95 Å
Cl ×2 at 0.3640 0.8722 0.8499; neighbours 1 Si at 2.06 Å
Cl ×2 at 0.6835 0.0031 0.8666; neighbours 1 Si at 2.06 Å
Cl ×2 at 0.3171 0.4033 0.9527; neighbours 1 Si at 2.07 Å
O ×2 at 0.0323 0.7535 0.1033; neighbours 1 C at 1.13 Å
O ×2 at 0.3416 0.9639 0.4932; neighbours 1 C at 1.14 Å
O ×2 at 0.9006 0.1501 0.6033; neighbours 1 C at 1.14 Å
O ×2 at 0.4977 0.4566 0.3411; neighbours 1 C at 1.14 Å
O ×2 at 0.3451 0.2862 0.6519; neighbours 1 C at 1.14 Å
O ×2 at 0.1220 0.7455 0.7228; neighbours 1 C at 1.14 Å
Volume 654.2 Å³ per formula unit, formation energy -31.31 eV per formula unit

### C3SbPCl5O
Space group P1 (No. 1), 44 atoms in the conventional cell
Cell: a = 8.696 Å, b = 9.129 Å, c = 12.943 Å, α = 89.64 °, β = 88.56 °, γ = 88.41 °
Sb ×1 at 0.2482 0.5224 0.6497; neighbours 1 O at 1.98 Å, 4 Cl at 2.27–2.32 Å
Sb ×1 at 0.2378 0.9741 0.1466; neighbours 1 O at 1.98 Å, 4 Cl at 2.27–2.32 Å
Sb ×1 at 0.7760 0.4816 0.3460; neighbours 1 O at 1.98 Å, 4 Cl at 2.27–2.33 Å
Sb ×1 at 0.7668 0.0243 0.8499; neighbours 1 O at 1.98 Å, 4 Cl at 2.27–2.32 Å
P ×1 at 0.3556 0.2168 0.5309; neighbours 1 O at 1.60 Å, 3 C at 1.86–2.01 Å
P ×1 at 0.1563 0.2917 0.0340; neighbours 1 O at 1.59 Å, 3 C at 1.85–2.00 Å
P ×1 at 0.7877 0.8028 0.4527; neighbours 1 O at 1.60 Å, 3 C at 1.87–2.01 Å
P ×1 at 0.8509 0.7131 0.9707; neighbours 1 O at 1.59 Å, 3 C at 1.86–2.01 Å
C ×1 at 0.3538 0.3902 0.9977; neighbours 1 C at 1.31 Å, 1 P at 2.00 Å
C ×1 at 0.1778 0.0830 0.5190; neighbours 1 C at 1.31 Å, 1 P at 2.01 Å
C ×1 at 0.6546 0.6100 0.0039; neighbours 1 C at 1.31 Å, 1 P at 2.01 Å
C ×1 at 0.5888 0.8922 0.5088; neighbours 1 C at 1.31 Å, 1 P at 2.01 Å
C ×1 at 0.2178 0.0942 0.6153; neighbours 2 C at 1.31–1.38 Å, 1 P at 1.97 Å
C ×1 at 0.3318 0.3858 0.0980; neighbours 2 C at 1.31–1.38 Å, 1 P at 1.97 Å
C ×1 at 0.5884 0.8855 0.4080; neighbours 2 C at 1.31–1.38 Å, 1 P at 1.97 Å
C ×1 at 0.8053 0.6460 0.8402; neighbours 1 C at 1.38 Å, 1 Cl at 1.71 Å, 1 P at 1.86 Å
C ×1 at 0.6926 0.8536 0.3292; neighbours 1 C at 1.38 Å, 1 Cl at 1.70 Å, 1 P at 1.87 Å
C ×1 at 0.6824 0.6106 0.9042; neighbours 2 C at 1.31–1.38 Å, 1 P at 1.98 Å
C ×1 at 0.3383 0.1521 0.6669; neighbours 1 C at 1.38 Å, 1 Cl at 1.70 Å, 1 P at 1.86 Å
C ×1 at 0.2113 0.3518 0.1642; neighbours 1 C at 1.38 Å, 1 Cl at 1.71 Å, 1 P at 1.85 Å
Cl ×1 at 0.3402 0.2542 0.7764; neighbours 1 C at 1.70 Å
Cl ×1 at 0.2076 0.2513 0.2756; neighbours 1 C at 1.71 Å
Cl ×1 at 0.6716 0.7467 0.2233; neighbours 1 C at 1.70 Å
Cl ×1 at 0.8061 0.7462 0.7285; neighbours 1 C at 1.71 Å
Cl ×1 at 0.1811 0.7090 0.5416; neighbours 1 Sb at 2.27 Å
Cl ×1 at 0.2609 0.7778 0.0401; neighbours 1 Sb at 2.27 Å
Cl ×1 at 0.8501 0.2945 0.4512; neighbours 1 Sb at 2.27 Å
Cl ×1 at 0.7372 0.2247 0.9523; neighbours 1 Sb at 2.27 Å
Cl ×1 at 0.2283 0.6482 0.8051; neighbours 1 Sb at 2.32 Å
Cl ×1 at 0.2769 0.8581 0.3038; neighbours 1 Sb at 2.32 Å
Cl ×1 at 0.7791 0.3548 0.1909; neighbours 1 Sb at 2.32 Å
Cl ×1 at 0.7363 0.1331 0.6892; neighbours 1 Sb at 2.32 Å
Cl ×1 at 0.0136 0.4154 0.6849; neighbours 1 Sb at 2.32 Å
Cl ×1 at 0.4877 0.0562 0.1432; neighbours 1 Sb at 2.32 Å
Cl ×1 at 0.5106 0.4714 0.3575; neighbours 1 Sb at 2.31 Å
Cl ×1 at 0.0321 0.0199 0.8233; neighbours 1 Sb at 2.32 Å
Cl ×1 at 0.0089 0.5862 0.2990; neighbours 1 Sb at 2.33 Å
Cl ×1 at 0.5186 0.9394 0.8511; neighbours 1 Sb at 2.31 Å
Cl ×1 at 0.5135 0.5381 0.6501; neighbours 1 Sb at 2.32 Å
Cl ×1 at 0.9749 0.9824 0.1819; neighbours 1 Sb at 2.32 Å
O ×1 at 0.2783 0.3777 0.5373; neighbours 1 P at 1.60 Å, 1 Sb at 1.98 Å
O ×1 at 0.1950 0.1199 0.0365; neighbours 1 P at 1.59 Å, 1 Sb at 1.98 Å
O ×1 at 0.7621 0.6296 0.4574; neighbours 1 P at 1.60 Å, 1 Sb at 1.98 Å
O ×1 at 0.8070 0.8833 0.9640; neighbours 1 P at 1.59 Å, 1 Sb at 1.98 Å
Volume 256.7 Å³ per formula unit, formation energy 0.21 eV per formula unit

### CSbPCl3O3
Space group P2_1 (No. 4), 144 atoms in the conventional cell
Cell: a = 17.665 Å, b = 10.540 Å, c = 19.036 Å, β = 113.38 °
Sb: neighbours 3 O at 1.99–2.11 Å, 0 to 1 C at 2.15 Å, 2 to 3 Cl at 2.29–2.37 Å
P: neighbours 3 O at 1.51–1.54 Å, 1 C at 1.75–1.79 Å
C: neighbours 0 to 1 Cl at 1.62–1.73 Å, 1 P at 1.75–1.79 Å, 0 to 1 C at 1.22 Å, 0 to 1 Sb at 2.15 Å
Cl: neighbours 0 to 2 C at 1.62–1.73 Å, 0 to 1 Sb at 2.29–2.37 Å
O: neighbours 1 P at 1.51–1.54 Å, 1 Sb at 1.99–2.11 Å
Volume 203.3 Å³ per formula unit, formation energy -8.34 eV per formula unit

### C3SbPCl5O
Space group P2_1/c (No. 14), 44 atoms in the conventional cell
Cell: a = 7.938 Å, b = 13.109 Å, c = 11.327 Å, β = 118.49 °
Sb ×4 at 0.7695 0.3400 0.0179; neighbours 1 O at 1.93 Å, 4 Cl at 2.31 Å
P ×4 at 0.8111 0.4853 0.2678; neighbours 1 O at 1.61 Å, 1 C at 1.76 Å, 1 Cl at 2.09 Å
C ×4 at 0.5840 0.9873 0.0258; neighbours 2 C at 1.22–1.35 Å
C ×4 at 0.2268 0.4653 0.4145; neighbours 2 C at 1.23–1.35 Å
C ×4 at 0.9461 0.5512 0.6424; neighbours 1 C at 1.23 Å, 1 P at 1.76 Å
Cl ×4 at 0.9088 0.2163 0.1826; neighbours 1 Sb at 2.32 Å
Cl ×4 at 0.6341 0.4160 0.8085; neighbours 1 Sb at 2.31 Å
Cl ×4 at 0.6839 0.1335 0.8192; neighbours 1 P at 2.09 Å
Cl ×4 at 0.0667 0.3582 0.0271; neighbours 1 Sb at 2.32 Å
Cl ×4 at 0.5308 0.7259 0.0366; neighbours 1 Sb at 2.33 Å
O ×4 at 0.7578 0.4584 0.1151; neighbours 1 P at 1.61 Å, 1 Sb at 1.93 Å
Volume 259.0 Å³ per formula unit, formation energy -3.40 eV per formula unit

### PrC2ClO7
Space group P2_1/c (No. 14), 44 atoms in the conventional cell
Cell: a = 5.946 Å, b = 11.329 Å, c = 10.301 Å, β = 92.90 °
Pr ×4 at 0.4003 0.6786 0.4375; neighbours 6 O at 1.79–2.95 Å, 2 Cl at 2.78–2.84 Å
C ×4 at 0.9183 0.5478 0.4728; neighbours 2 O at 1.24–1.27 Å, 1 C at 1.54 Å
C ×4 at 0.9679 0.5884 0.8642; neighbours 2 O at 1.16 Å
Cl ×4 at 0.2817 0.7788 0.1911; neighbours 2 Pr at 2.78–2.84 Å
O ×4 at 0.7109 0.5293 0.4889; neighbours 1 C at 1.27 Å, 2 Pr at 2.54–2.57 Å
O ×4 at 0.0855 0.6214 0.9506; neighbours 1 C at 1.16 Å, 1 Pr at 2.95 Å
O ×4 at 0.9999 0.6334 0.4173; neighbours 1 C at 1.24 Å, 1 Pr at 2.43 Å
O ×4 at 0.1449 0.4472 0.2218; neighbours 1 C at 1.16 Å
O ×4 at 0.6399 0.9245 0.7229; neighbours 1 O at 1.20 Å, 1 Pr at 2.93 Å
O ×4 at 0.6122 0.7896 0.4588; neighbours 1 Pr at 1.79 Å
O ×4 at 0.5528 0.5249 0.1306; neighbours 1 O at 1.20 Å
Volume 173.2 Å³ per formula unit, formation energy -16.07 eV per formula unit

### Re2C3Cl3O6
Space group Pna2_1 (No. 33), 56 atoms in the conventional cell
Cell: a = 12.452 Å, b = 11.002 Å, c = 7.003 Å
Re ×4 at 0.1917 0.2950 0.9902; neighbours 3 O at 2.07–2.11 Å, 1 Re at 2.23 Å, 2 Cl at 2.27–2.61 Å
Re ×4 at 0.2528 0.1470 0.1786; neighbours 3 O at 2.06–2.12 Å, 1 Re at 2.23 Å, 2 Cl at 2.26–2.57 Å
C ×4 at 0.1087 0.3002 0.3725; neighbours 2 O at 1.24 Å
C ×4 at 0.3419 0.1458 0.8016; neighbours 2 O at 1.24 Å
C ×4 at 0.3773 0.3670 0.2001; neighbours 2 O at 1.24 Å
Cl ×4 at 0.3785 0.0034 0.3636; neighbours 2 Re at 2.57–2.61 Å
Cl ×4 at 0.0488 0.2054 0.8471; neighbours 1 Re at 2.27 Å
Cl ×4 at 0.1330 0.9961 0.1284; neighbours 1 Re at 2.26 Å
O ×4 at 0.1648 0.2096 0.4085; neighbours 1 C at 1.24 Å, 1 Re at 2.06 Å
O ×4 at 0.3147 0.4124 0.0823; neighbours 1 C at 1.24 Å, 1 Re at 2.11 Å
O ×4 at 0.3479 0.0857 0.9506; neighbours 1 C at 1.24 Å, 1 Re at 2.10 Å
O ×4 at 0.2883 0.2386 0.7675; neighbours 1 C at 1.24 Å, 1 Re at 2.07 Å
O ×4 at 0.3779 0.2640 0.2722; neighbours 1 C at 1.24 Å, 1 Re at 2.12 Å
O ×4 at 0.0993 0.3574 0.2217; neighbours 1 C at 1.24 Å, 1 Re at 2.10 Å
Volume 239.9 Å³ per formula unit, formation energy -7.59 eV per formula unit